Crystal structures (calculated, machine-learned potential, ±1.2 kcal/mol per atom)

Mg3Sn
Space group P6_3/mmc (No. 194), 8 atoms in the conventional cell
Cell: a = 6.264 Å, c = 5.185 Å
Mg ×6 at 0.1656 0.3312 0.7500; neighbours 8 Mg at 3.11–3.15 Å, 4 Sn at 3.13–3.17 Å
Sn ×2 at 0.6667 0.3333 0.7500; neighbours 12 Mg at 3.13–3.17 Å
Volume 88.1 Å³ per formula unit, formation energy −12 kcal/mol

---

ZrTiCN
Space group R3m (No. 160), 12 atoms in the conventional cell
Cell: a = 3.156 Å, c = 15.413 Å
Zr ×3 at 0.3333 0.6667 0.4164; neighbours 3 N at 2.27 Å, 3 C at 2.27 Å
Ti ×3 at 0.6667 0.3333 0.5845; neighbours 3 C at 2.17 Å, 3 N at 2.20 Å
C ×3 at 0.3333 0.6667 0.6615; neighbours 3 Ti at 2.17 Å, 3 Zr at 2.27 Å
N ×3 at 0.0000 0.0000 0.5043; neighbours 3 Ti at 2.20 Å, 3 Zr at 2.27 Å
Volume 44.3 Å³ per formula unit, formation energy −129 kcal/mol

---

Mg14TiCO16
Space group Pmm2 (No. 25), 32 atoms in the conventional cell
Cell: a = 8.448 Å, b = 8.652 Å, c = 4.131 Å
Mg ×1 at 0.5000 0.0000 0.0044; neighbours 6 O at 2.07–2.13 Å
Mg ×1 at 0.5000 0.5000 0.0013; neighbours 6 O at 1.97–2.19 Å
Mg ×2 at 0.0000 0.2554 0.5094; neighbours 6 O at 2.08–2.23 Å
Mg ×2 at 0.5000 0.2513 0.5041; neighbours 6 O at 2.07–2.17 Å
Mg ×2 at 0.2525 0.0000 0.5048; neighbours 6 O at 2.07–2.20 Å
Mg ×2 at 0.2547 0.5000 0.5012; neighbours 6 O at 2.06–2.25 Å
Mg ×4 at 0.2489 0.2581 0.0044; neighbours 6 O at 2.06–2.23 Å
Ti ×1 at 0.0000 0.0000 0.0060; neighbours 6 O at 1.89–2.14 Å
C ×1 at 0.0000 0.5000 0.0196; neighbours 1 O at 1.33 Å
O ×2 at 0.2528 0.0000 0.0048; neighbours 5 Mg at 2.07–2.23 Å, 1 Ti at 2.14 Å
O ×2 at 0.2672 0.5000 0.9992; neighbours 5 Mg at 1.97–2.10 Å
O ×4 at 0.2458 0.2537 0.5050; neighbours 6 Mg at 2.06–2.20 Å
O ×1 at 0.0000 0.0000 0.5077; neighbours 2 Ti at 2.06 Å, 4 Mg at 2.13–2.21 Å
O ×1 at 0.0000 0.5000 0.3414; neighbours 1 C at 1.33 Å, 4 Mg at 2.23–2.25 Å
O ×1 at 0.5000 0.0000 0.5044; neighbours 6 Mg at 2.07–2.17 Å
O ×1 at 0.5000 0.5000 0.5010; neighbours 6 Mg at 2.06–2.15 Å
O ×2 at 0.0000 0.2185 0.0106; neighbours 1 Ti at 1.89 Å, 4 Mg at 2.09–2.13 Å
O ×2 at 0.5000 0.2464 0.0042; neighbours 6 Mg at 2.07–2.19 Å
Volume 301.9 Å³ per formula unit, formation energy −2066 kcal/mol


Crystal structures (±0.05 eV per atom)

### LuCu2Sn2
Space group P4/nmm (No. 129), 10 atoms in the conventional cell
Cell: a = 4.198 Å, c = 11.041 Å
Lu ×2; neighbours 9 Sn at 3.17–4.06 Å, 8 Cu at 3.26–3.33 Å, 4 Lu at 4.20 Å
Cu ×2; neighbours 4 Sn at 2.57 Å, 4 Cu at 2.97 Å, 4 Lu at 3.33 Å
Cu ×2; neighbours 5 Sn at 2.45–2.63 Å, 4 Lu at 3.26 Å
Sn ×2; neighbours 4 Cu at 2.63 Å, 4 Sn at 2.97 Å, 4 Lu at 3.61 Å
Sn ×2; neighbours 5 Cu at 2.45–2.57 Å, 5 Lu at 3.17–4.06 Å
Volume 97.3 Å³ per formula unit, formation energy −1.68 eV per formula unit
Same arrangement of atoms: GdCu2Sn2

### Li4CuMn3P4O16
Space group Pm (No. 6), 28 atoms in the conventional cell
Cell: a = 4.697 Å, b = 6.072 Å, c = 10.220 Å, β = 91.00 °
Li ×2; neighbours 6 O at 2.05–2.27 Å
Li ×2; neighbours 6 O at 2.09–2.19 Å
Mn ×1; neighbours 6 O at 2.12–2.26 Å
Mn ×1; neighbours 6 O at 2.09–2.24 Å
Mn ×1; neighbours 6 O at 2.10–2.26 Å
Cu ×1; neighbours 6 O at 1.96–2.36 Å
P ×1; neighbours 4 O at 1.52–1.55 Å
P ×1; neighbours 4 O at 1.52–1.55 Å
P ×1; neighbours 4 O at 1.54 Å
P ×1; neighbours 4 O at 1.52–1.55 Å
O ×1; neighbours 1 P at 1.54 Å, 2 Li at 2.09 Å, 1 Mn at 2.10 Å
O ×2; neighbours 1 P at 1.55 Å, 1 Cu at 2.04 Å, 1 Li at 2.15 Å, 1 Mn at 2.23 Å
O ×1; neighbours 1 P at 1.52 Å, 2 Li at 2.19 Å, 1 Mn at 2.23 Å
O ×1; neighbours 1 P at 1.54 Å, 1 Cu at 2.01 Å, 2 Li at 2.27 Å
O ×2; neighbours 1 P at 1.55 Å, 2 Mn at 2.12–2.26 Å, 1 Li at 2.17 Å
O ×1; neighbours 1 P at 1.53 Å, 2 Li at 2.06 Å, 1 Mn at 2.13 Å
O ×1; neighbours 1 P at 1.54 Å, 1 Mn at 2.12 Å, 2 Li at 2.13 Å
O ×2; neighbours 1 P at 1.54 Å, 1 Li at 2.05 Å, 1 Mn at 2.09 Å, 1 Cu at 2.36 Å
O ×1; neighbours 1 P at 1.52 Å, 1 Mn at 2.19 Å, 2 Li at 2.23 Å
O ×1; neighbours 1 P at 1.52 Å, 2 Li at 2.11 Å, 1 Mn at 2.24 Å
O ×2; neighbours 1 P at 1.55 Å, 1 Li at 2.12 Å, 2 Mn at 2.13–2.26 Å
O ×1; neighbours 1 P at 1.55 Å, 1 Cu at 1.96 Å, 2 Li at 2.16 Å
Volume 291.4 Å³ per formula unit, formation energy −69.39 eV per formula unit

### YPd2Al
Space group R-3m (No. 166), 12 atoms in the conventional cell
Cell: a = 4.363 Å, c = 13.398 Å
Y ×3; neighbours 8 Pd at 2.89–2.97 Å, 6 Al at 3.37 Å, 6 Y at 4.36 Å
Al ×3; neighbours 6 Pd at 2.60 Å, 6 Y at 3.37 Å
Pd ×6; neighbours 3 Al at 2.60 Å, 3 Pd at 2.84 Å, 4 Y at 2.89–2.97 Å
Volume 73.6 Å³ per formula unit, formation energy −3.72 eV per formula unit

### TmPtGe2
Space group Immm (No. 71), 32 atoms in the conventional cell
Cell: a = 4.238 Å, b = 8.616 Å, c = 16.253 Å
Tm ×4; neighbours 4 Pt at 3.20 Å, 10 Ge at 3.21–3.41 Å, 6 Tm at 3.86–4.45 Å
Tm ×4; neighbours 9 Ge at 2.95–3.69 Å, 6 Pt at 3.15–3.28 Å, 4 Tm at 3.86–4.24 Å
Ge ×4; neighbours 1 Ge at 2.38 Å, 2 Pt at 2.46 Å, 5 Tm at 3.29–3.69 Å
Ge ×4; neighbours 1 Ge at 2.40 Å, 2 Pt at 2.47 Å, 6 Tm at 2.95–3.21 Å
Ge ×8; neighbours 3 Pt at 2.45–2.60 Å, 1 Ge at 2.58 Å, 4 Tm at 2.95–3.41 Å
Pt ×8; neighbours 5 Ge at 2.45–2.60 Å, 5 Tm at 3.15–3.28 Å
Volume 74.2 Å³ per formula unit, formation energy −3.58 eV per formula unit